Crystal structures (calculated, machine-learned potential, ±0.05 eV/atom)

Sr3W2N4
Space group P-1 (No. 2), 36 atoms in the conventional cell
Cell: a = 5.968 Å, b = 9.929 Å, c = 10.410 Å, α = 92.73 °, β = 94.60 °, γ = 90.19 °
Sr ×2 at 0.6172 0.5930 0.1395; neighbours 4 N at 2.51–2.69 Å
Sr ×2 at 0.8808 0.5727 0.8301; neighbours 5 N at 2.60–3.00 Å
Sr ×2 at 0.5926 0.9238 0.3222; neighbours 6 N at 2.59–3.07 Å
Sr ×2 at 0.9042 0.9126 0.6654; neighbours 6 N at 2.60–2.93 Å
Sr ×2 at 0.7483 0.6071 0.4809; neighbours 6 N at 2.70–3.37 Å
Sr ×2 at 0.7505 0.8993 0.9934; neighbours 6 N at 2.49–3.07 Å
W ×2 at 0.7461 0.2586 0.5093; neighbours 4 N at 1.91–2.00 Å, 2 W at 2.71–2.75 Å
W ×2 at 0.7514 0.2276 0.0069; neighbours 4 N at 1.99–2.10 Å, 2 W at 2.72–2.78 Å
W ×2 at 0.6178 0.2584 0.2499; neighbours 4 N at 1.96–2.20 Å, 2 W at 2.72–2.75 Å
W ×2 at 0.8960 0.2419 0.7609; neighbours 4 N at 1.94–2.08 Å, 2 W at 2.71–2.78 Å
N ×2 at 0.8737 0.3484 0.3628; neighbours 2 W at 2.00–2.03 Å, 4 Sr at 2.70–2.93 Å
N ×2 at 0.6455 0.3491 0.6675; neighbours 2 W at 1.97–2.05 Å, 5 Sr at 2.69–3.37 Å
N ×2 at 0.7118 0.0957 0.1546; neighbours 2 W at 1.96–2.09 Å, 4 Sr at 2.54–3.05 Å
N ×2 at 0.7911 0.0905 0.8506; neighbours 2 W at 1.94–2.10 Å, 4 Sr at 2.49–3.07 Å
N ×2 at 0.5017 0.1612 0.4182; neighbours 2 W at 1.91–2.20 Å, 4 Sr at 2.59–2.96 Å
N ×2 at 0.0101 0.1633 0.5899; neighbours 2 W at 1.99–2.08 Å, 4 Sr at 2.64–2.85 Å
N ×2 at 0.5183 0.3492 0.0900; neighbours 2 W at 1.98–2.06 Å, 4 Sr at 2.51–2.99 Å
N ×2 at 0.9751 0.3451 0.9341; neighbours 2 W at 1.99–2.05 Å, 4 Sr at 2.60–3.02 Å
Volume 153.5 Å³ per formula unit, formation energy -0.541 eV/atom

Rb2MgCu4V2S8
Space group P1 (No. 1), 17 atoms in the conventional cell
Cell: a = 5.500 Å, b = 7.787 Å, c = 9.357 Å, α = 91.08 °, β = 105.70 °, γ = 91.72 °
Rb ×1 at 0.1608 0.2095 0.6139; neighbours 10 S at 3.37–4.15 Å
Rb ×1 at 0.5854 0.6799 0.4076; neighbours 9 S at 3.26–4.07 Å
Mg ×1 at 0.2796 0.0298 0.1594; neighbours 4 S at 2.35–2.72 Å
V ×1 at 0.7533 0.2481 0.2074; neighbours 4 S at 2.28–2.37 Å
V ×1 at 0.4914 0.7438 0.7930; neighbours 4 S at 2.13–2.28 Å, 1 Cu at 2.63 Å
Cu ×1 at 0.6238 0.5212 0.0149; neighbours 4 S at 2.30–2.44 Å
Cu ×1 at 0.9962 0.7413 0.8023; neighbours 4 S at 2.30–2.33 Å
Cu ×1 at 0.2583 0.3739 0.1669; neighbours 3 S at 2.19–2.44 Å
Cu ×1 at 0.6516 0.9718 0.0120; neighbours 4 S at 2.25–2.50 Å, 1 V at 2.63 Å
S ×1 at 0.7368 0.9704 0.7899; neighbours 1 V at 2.19 Å, 2 Cu at 2.25–2.30 Å, 3 Rb at 3.68–4.07 Å
S ×1 at 0.4069 0.2394 0.9919; neighbours 3 Cu at 2.27–2.50 Å, 1 V at 2.37 Å, 1 Mg at 2.50 Å, 1 Rb at 3.43 Å
S ×1 at 0.3563 0.7479 0.0031; neighbours 1 V at 2.28 Å, 3 Cu at 2.32 Å, 1 Mg at 2.72 Å, 1 Rb at 3.70 Å
S ×1 at 0.9556 0.5112 0.2256; neighbours 2 Cu at 2.19–2.30 Å, 1 V at 2.28 Å, 2 Rb at 3.28–3.62 Å
S ×1 at 0.5241 0.2238 0.3761; neighbours 1 V at 2.28 Å, 1 Cu at 2.44 Å, 1 Mg at 2.55 Å, 3 Rb at 3.37–3.61 Å
S ×1 at 0.9216 0.9760 0.2448; neighbours 1 Cu at 2.28 Å, 1 V at 2.33 Å, 1 Mg at 2.35 Å, 2 Rb at 3.53–3.76 Å
S ×1 at 0.1693 0.7423 0.6045; neighbours 1 V at 2.13 Å, 1 Cu at 2.30 Å, 4 Rb at 3.26–4.15 Å
S ×1 at 0.7097 0.5160 0.7881; neighbours 1 V at 2.18 Å, 2 Cu at 2.30 Å, 3 Rb at 3.70–4.11 Å
Volume 385.5 Å³ per formula unit, formation energy -0.867 eV/atom

Na2GaNbSi2SO12
Space group Cc (No. 9), 76 atoms in the conventional cell
Cell: a = 15.140 Å, b = 8.774 Å, c = 8.945 Å, β = 126.00 °
Na ×4 at 0.1821 0.0528 0.7573; neighbours 7 O at 2.32–2.87 Å
Na ×4 at 0.7526 0.7604 0.4861; neighbours 6 O at 2.30–2.59 Å
Nb ×4 at 0.3911 0.2476 0.9302; neighbours 6 O at 1.89–2.10 Å
Ga ×4 at 0.5995 0.7294 0.0657; neighbours 6 O at 1.82–2.26 Å
Si ×4 at 0.5023 0.4549 0.7611; neighbours 4 O at 1.59–1.67 Å
Si ×4 at 0.8540 0.3851 0.7492; neighbours 4 O at 1.57–1.67 Å
S ×4 at 0.1454 0.3993 0.7532; neighbours 4 O at 1.43–1.51 Å
O ×4 at 0.1560 0.3502 0.9161; neighbours 1 S at 1.44 Å, 1 Ga at 2.23 Å
O ×4 at 0.0830 0.0452 0.9494; neighbours 1 Si at 1.59 Å, 1 Ga at 1.86 Å, 2 Na at 2.39–2.87 Å
O ×4 at 0.9714 0.3313 0.9147; neighbours 1 Si at 1.57 Å, 1 Ga at 1.82 Å
O ×4 at 0.8401 0.6404 0.0519; neighbours 1 Si at 1.66 Å, 1 Nb at 1.91 Å, 1 Na at 2.42 Å
O ×4 at 0.9382 0.9182 0.0895; neighbours 1 Si at 1.67 Å, 1 Nb at 1.89 Å
O ×4 at 0.0415 0.6550 0.0817; neighbours 1 S at 1.49 Å, 1 Nb at 2.01 Å
O ×4 at 0.7543 0.6899 0.2405; neighbours 1 Si at 1.61 Å, 1 Ga at 1.94 Å, 2 Na at 2.30–2.44 Å
O ×4 at 0.5798 0.6525 0.2408; neighbours 1 Si at 1.60 Å, 1 Ga at 1.88 Å, 2 Na at 2.32–2.41 Å
O ×4 at 0.1574 0.4390 0.2476; neighbours 1 S at 1.43 Å, 1 Ga at 2.26 Å, 1 Na at 2.34 Å
O ×4 at 0.2286 0.3181 0.7408; neighbours 1 S at 1.51 Å, 1 Nb at 2.10 Å, 2 Na at 2.46–2.56 Å
O ×4 at 0.4113 0.3566 0.7616; neighbours 1 Si at 1.63 Å, 1 Nb at 1.96 Å, 1 Na at 2.37 Å
O ×4 at 0.8440 0.5733 0.7628; neighbours 1 Si at 1.67 Å, 1 Nb at 1.96 Å, 2 Na at 2.43–2.59 Å
Volume 240.3 Å³ per formula unit, formation energy -2.461 eV/atom

BaSb2F12
Space group P-1 (No. 2), 15 atoms in the conventional cell
Cell: a = 4.944 Å, b = 4.958 Å, c = 8.973 Å, α = 101.99 °, β = 91.87 °, γ = 96.63 °
Ba ×1 at 0.0000 0.5000 0.0000; neighbours 12 F at 2.77–2.98 Å
Sb ×2 at 0.5947 0.1886 0.2768; neighbours 6 F at 1.84–1.93 Å
F ×2 at 0.6824 0.6471 0.6213; neighbours 1 Sb at 1.85 Å
F ×2 at 0.4567 0.2862 0.0938; neighbours 1 Sb at 1.93 Å, 2 Ba at 2.78–2.98 Å
F ×2 at 0.1742 0.4756 0.7078; neighbours 1 Sb at 1.88 Å, 1 Ba at 2.77 Å
F ×2 at 0.1365 0.9656 0.8552; neighbours 1 Sb at 1.93 Å, 2 Ba at 2.86–2.90 Å
F ×2 at 0.2449 0.9083 0.5579; neighbours 1 Sb at 1.84 Å
F ×2 at 0.3732 0.8449 0.2124; neighbours 1 Sb at 1.89 Å, 1 Ba at 2.77 Å
Volume 213.3 Å³ per formula unit, formation energy -2.844 eV/atom